Crystal structures (computed, ±1.2 kcal/mol per atom)

### SrCaHf2O6
Space group Pmc2_1 (No. 26), 20 atoms in the conventional cell
Cell: a = 8.054 Å, b = 5.649 Å, c = 5.759 Å
Sr ×2 at 0.0000 0.7395 0.4637
Ca ×2 at 0.5000 0.7571 0.5454
Hf ×4 at 0.2546 0.2510 0.5010
O ×2 at 0.5000 0.6515 0.9636
O ×2 at 0.0000 0.8253 0.0182
O ×4 at 0.3028 0.0458 0.7952
O ×4 at 0.7889 0.4567 0.2083
Volume 131.0 Å³ per formula unit, formation energy -858 kcal/mol

### Sr4MgFe2V2As2O6
Space group Imm2 (No. 44), 34 atoms in the conventional cell
Cell: a = 3.798 Å, b = 3.876 Å, c = 35.176 Å
Sr ×2 at 0.5000 0.5000 0.2712
Sr ×2 at 0.0000 0.0000 0.9904
Sr ×2 at 0.5000 0.5000 0.1668
Sr ×2 at 0.0000 0.0000 0.0921
Mg ×2 at 0.0000 0.0000 0.3366
V ×2 at 0.0000 0.0000 0.2201
V ×2 at 0.5000 0.5000 0.0429
Fe ×2 at 0.5000 0.0000 0.9038
Fe ×2 at 0.0000 0.5000 0.9032
As ×2 at 0.5000 0.5000 0.3574
As ×2 at 0.5000 0.5000 0.9476
O ×2 at 0.0000 0.0000 0.2799
O ×2 at 0.0000 0.5000 0.2215
O ×2 at 0.0000 0.5000 0.0381
O ×2 at 0.5000 0.0000 0.0386
O ×2 at 0.0000 0.0000 0.1649
O ×2 at 0.5000 0.5000 0.0993
Volume 258.9 Å³ per formula unit, formation energy -811 kcal/mol

### Au7Ga2
Space group P-62m (No. 189), 27 atoms in the conventional cell
Cell: a = 7.672 Å, c = 8.695 Å
Ga ×4 at 0.3333 0.6667 0.1824
Ga ×2 at 0.0000 0.0000 0.6891
Au ×6 at 0.0000 0.3574 0.3305
Au ×6 at 0.6846 0.0000 0.8313
Au ×3 at 0.0000 0.7204 0.5000
Au ×3 at 0.3677 0.0000 0.0000
Au ×2 at 0.6667 0.3333 0.5000
Au ×1 at 0.0000 0.0000 0.0000
Volume 147.7 Å³ per formula unit, formation energy -21 kcal/mol

### Ag2BaMgMnV2O8
Space group P1 (No. 1), 15 atoms in the conventional cell
Cell: a = 5.991 Å, b = 6.142 Å, c = 6.366 Å, α = 81.31 °, β = 85.17 °, γ = 70.94 °
Ba ×1 at 0.7804 0.0906 0.0466
Mg ×1 at 0.3097 0.6934 0.9065
Mn ×1 at 0.1842 0.8633 0.4457
V ×1 at 0.7815 0.6658 0.7536
V ×1 at 0.2405 0.3692 0.2436
Ag ×1 at 0.3188 0.1737 0.7096
Ag ×1 at 0.6998 0.5462 0.3445
O ×1 at 0.6155 0.7252 0.0036
O ×1 at 0.3546 0.3607 0.9675
O ×1 at 0.4776 0.7790 0.6225
O ×1 at 0.8946 0.3797 0.7332
O ×1 at 0.9954 0.8181 0.7325
O ×1 at 0.4941 0.2648 0.3822
O ×1 at 0.0484 0.2002 0.2968
O ×1 at 0.1383 0.7009 0.2046
Volume 218.7 Å³ per formula unit, formation energy -706 kcal/mol

### Na4GaSnSi2PO12
Space group Cc (No. 9), 84 atoms in the conventional cell
Cell: a = 15.225 Å, b = 8.950 Å, c = 8.838 Å, β = 125.17 °
Na ×4 at 0.1837 0.9292 0.6197
Na ×4 at 0.0170 0.3789 0.2334
Na ×4 at 0.3149 0.4446 0.8873
Na ×4 at 0.2583 0.2492 0.5077
Ga ×4 at 0.3949 0.2640 0.3482
Si ×4 at 0.9975 0.0454 0.2482
Si ×4 at 0.1452 0.6048 0.5416
Sn ×4 at 0.1048 0.2512 0.6503
P ×4 at 0.3502 0.1029 0.9651
O ×4 at 0.3379 0.1433 0.1192
O ×4 at 0.4181 0.4459 0.2712
O ×4 at 0.5328 0.1721 0.4883
O ×4 at 0.1576 0.3746 0.8720
O ×4 at 0.0784 0.0580 0.7280
O ×4 at 0.9543 0.3331 0.5016
O ×4 at 0.2408 0.3156 0.2323
O ×4 at 0.4206 0.3462 0.5743
O ×4 at 0.3443 0.0658 0.4426
O ×4 at 0.2630 0.1771 0.7780
O ×4 at 0.0823 0.1488 0.4270
O ×4 at 0.1534 0.4225 0.5639
Volume 246.1 Å³ per formula unit, formation energy -1232 kcal/mol

### Na2Be2O3
Space group P2_1/c (No. 14), 14 atoms in the conventional cell
Cell: a = 4.887 Å, b = 5.203 Å, c = 5.303 Å, β = 113.19 °
Na ×4 at 0.6886 0.3752 0.9282
Be ×4 at 0.8314 0.6017 0.5710
O ×2 at 0.5000 0.5000 0.5000
O ×4 at 0.9116 0.8526 0.7925
Volume 62.0 Å³ per formula unit, formation energy -395 kcal/mol